## Mixtures of solids and their lowest-energy products at 0 K (calculated)

CaI2 + Ir: no products of lower energy found
BeTe + Y2Te3: no products of lower energy found
9 PbS2 + 12 Rh ⟶ 5 PbS + 3 Rh2S3 + 2 Pb2Rh3S2   -11.25 ± 1.3 eV
TiSe2 + 2 Ca ⟶ Ti + 2 CaSe   -5.57 ± 0.19 eV
InI3 + Er ⟶ In + ErI3   -3.70 ± 0.1 eV
LuN + Hf3N4: no products of lower energy found